Li2VOF4 polymorphs (computed, ±1.2 kcal/mol)

a) Cc, 82.0 Å³ per formula unit, relative energy 0.0 kcal/mol; a = 9.924 Å, b = 5.042 Å, c = 7.083 Å, β = 112.2 °
   Li: 5 F at 1.85–2.22 Å, 1 O at 2.28–2.39 Å
   V: 2 O at 1.62–2.26 Å, 4 F at 1.90–1.92 Å
   O: 2 V at 1.62–2.26 Å, 2 Li at 2.28–2.39 Å
   F: 1 V at 1.90–1.92 Å, 2 to 3 Li at 1.85–2.22 Å
b) Cc, 88.4 Å³ per formula unit, relative energy 2.6 kcal/mol; a = 3.731 Å, b = 9.634 Å, c = 9.843 Å, β = 90.8 °
   Li: 5 F at 1.84–2.21 Å, 0 to 1 O at 2.45 Å
   V: 2 O at 1.62–2.13 Å, 4 F at 1.88–1.98 Å
   O: 2 V at 1.62–2.13 Å, 1 Li at 2.45 Å
   F: 2 to 3 Li at 1.84–2.21 Å, 1 V at 1.88–1.98 Å
c) P1, 86.9 Å³ per formula unit, relative energy 19.8 kcal/mol; a = 3.750 Å, b = 6.421 Å, c = 14.443 Å, α = 90.5 °, β = 90.1 °, γ = 90.1 °
   Li: 4 to 5 F at 1.82–2.33 Å, 0 to 1 O at 2.30 Å
   V: 2 to 3 O at 1.59–2.19 Å, 3 to 4 F at 1.77–2.15 Å
   O: 1 to 3 V at 1.59–2.19 Å, 0 to 1 Li at 2.30 Å
   F: 0 to 4 Li at 1.82–2.33 Å, 0 to 3 V at 1.77–2.15 Å
d) P2_12_12_1, 82.5 Å³ per formula unit, relative energy 3.9 kcal/mol; a = 5.008 Å, b = 6.846 Å, c = 9.628 Å
   Li: 4 to 5 F at 1.90–2.28 Å, 1 O at 1.98–2.25 Å
   V: 1 O at 1.60 Å, 5 F at 1.92–2.15 Å
   O: 1 V at 1.60 Å, 2 Li at 1.98–2.25 Å
   F: 1 to 2 V at 1.92–2.15 Å, 1 to 3 Li at 1.90–2.28 Å
e) P1, 88.8 Å³ per formula unit, relative energy 8.3 kcal/mol; a = 5.165 Å, b = 7.524 Å, c = 9.206 Å, α = 91.9 °, β = 91.3 °, γ = 96.1 °
   Li: 3 to 5 F at 1.80–2.23 Å, 0 to 2 O at 2.01–2.15 Å
   V: 1 to 2 O at 1.58–2.45 Å, 3 to 5 F at 1.86–2.50 Å
   O: 1 to 2 V at 1.58–2.45 Å, 0 to 1 Li at 2.01–2.15 Å
   F: 1 to 2 V at 1.86–2.50 Å, 1 to 3 Li at 1.80–2.23 Å
f) P2_1/m, 90.5 Å³ per formula unit, relative energy 1.8 kcal/mol; a = 3.701 Å, b = 9.923 Å, c = 5.251 Å, β = 110.3 °
   Li: 4 F at 1.87–2.00 Å
   V: 2 O at 1.62–2.10 Å, 4 F at 1.88–1.96 Å
   O: 2 V at 1.62–2.10 Å
   F: 1 V at 1.88–1.96 Å, 2 Li at 1.87–2.00 Å

Median bond lengths in relaxed crystals

bond,neighbours,"average length, median (Å)","average length, middle 80% (Å)",crystals,example
V–F,6,1.93,1.81–2.07,333,Li2VF5
Nb–F,6,1.98,1.89–2.10,59,K2HgNbF6
Ta–F,6,1.98,1.90–2.09,53,K3TaF6

Relaxed crystal structure (±0.7 kcal/mol per atom)

### Li3V4O11F
Space group P1 (No. 1), 19 atoms in the conventional cell
Cell: a = 4.891 Å, b = 4.897 Å, c = 9.596 Å, α = 95.40 °, β = 94.07 °, γ = 117.01 °
Li ×1 at 0.5000 0.4926 0.0108; neighbours 6 O at 1.97–2.26 Å
Li ×1 at 0.3378 0.3308 0.4414; neighbours 1 F at 1.88 Å, 3 O at 1.96–1.98 Å
Li ×1 at 0.9113 0.1378 0.0211; neighbours 6 O at 1.87–2.45 Å
V ×1 at 0.9868 0.3583 0.7458; neighbours 5 O at 1.66–2.37 Å, 1 F at 2.06 Å, 2 V at 2.79–2.81 Å
V ×1 at 0.6278 0.9466 0.2904; neighbours 6 O at 1.70–2.29 Å
V ×1 at 0.3556 0.0001 0.7551; neighbours 5 O at 1.64–2.23 Å, 1 F at 2.10 Å, 2 V at 2.79–2.81 Å
V ×1 at 0.9385 0.5764 0.2215; neighbours 6 O at 1.70–2.11 Å
O ×1 at 0.0616 0.7007 0.6470; neighbours 2 V at 1.70–1.91 Å
O ×1 at 0.4269 0.8008 0.8672; neighbours 2 V at 1.64–2.37 Å, 2 Li at 2.26–2.45 Å
O ×1 at 0.3053 0.9358 0.3544; neighbours 2 V at 1.71–2.08 Å, 1 Li at 1.96 Å
O ×1 at 0.1520 0.1686 0.8615; neighbours 2 V at 1.86 Å, 2 Li at 1.97–2.06 Å
O ×1 at 0.2269 0.5665 0.1361; neighbours 2 V at 1.70–2.29 Å, 2 Li at 1.99–2.09 Å
O ×1 at 0.8439 0.8352 0.1380; neighbours 2 V at 1.77–2.04 Å, 2 Li at 1.87–1.97 Å
O ×1 at 0.7778 0.4191 0.8620; neighbours 2 V at 1.66–2.23 Å, 2 Li at 2.15–2.39 Å
O ×1 at 0.6779 0.6712 0.3670; neighbours 2 V at 1.70–2.11 Å, 1 Li at 1.98 Å
O ×1 at 0.6922 0.0589 0.6427; neighbours 2 V at 1.68–1.96 Å
O ×1 at 0.6281 0.2382 0.1377; neighbours 2 V at 1.73–2.14 Å, 2 Li at 2.04–2.08 Å
O ×1 at 0.9383 0.2947 0.3646; neighbours 2 V at 1.73–2.04 Å, 1 Li at 1.96 Å
F ×1 at 0.3197 0.3238 0.6363; neighbours 1 Li at 1.88 Å, 2 V at 2.06–2.10 Å
Volume 202.2 Å³ per formula unit, formation energy −1053 kcal/mol

LiVF6 polymorphs (±5 kJ/mol)

A) Fm-3m, 106.0 Å³ per formula unit, energy above the lowest 7.9 kJ/mol; a = 7.513 Å
   Li: 6 F at 1.99 Å
   V: 6 F at 1.77 Å
   F: 1 V at 1.77 Å, 1 Li at 1.99 Å
B) Cmc2_1, 97.5 Å³ per formula unit, energy above the lowest 16.1 kJ/mol; a = 5.271 Å, b = 8.703 Å, c = 8.503 Å
   Li: 5 F at 1.90–1.97 Å
   V: 6 F at 1.72–1.81 Å
   F: 1 V at 1.72–1.81 Å, 0 to 1 Li at 1.90–1.97 Å
C) Pna2_1, 92.0 Å³ per formula unit, energy above the lowest 8.1 kJ/mol; a = 9.271 Å, b = 8.368 Å, c = 4.743 Å
   Li: 6 F at 1.94–2.11 Å
   V: 6 F at 1.71–1.86 Å
   F: 1 V at 1.71–1.86 Å, 0 to 2 Li at 1.94–2.11 Å
D) P-3c1, 93.0 Å³ per formula unit, energy above the lowest 15.9 kJ/mol; a = 8.421 Å, c = 9.084 Å
   Li: 6 F at 1.95–2.04 Å
   V: 6 F at 1.77 Å
   F: 1 V at 1.77 Å, 1 Li at 1.95–2.04 Å
E) P-31c, 98.5 Å³ per formula unit, energy above the lowest 41.1 kJ/mol; a = 5.072 Å, c = 8.845 Å
   Li: 6 F at 2.00 Å
   V: 6 F at 1.78 Å
   F: 1 V at 1.78 Å, 1 Li at 2.00 Å
F) Cmc2_1, 97.2 Å³ per formula unit, energy above the lowest 16.1 kJ/mol; a = 5.274 Å, b = 8.680 Å, c = 8.497 Å
   Li: 5 F at 1.90–1.97 Å
   V: 6 F at 1.72–1.81 Å
   F: 1 V at 1.72–1.81 Å, 0 to 1 Li at 1.90–1.97 Å
G) Pc, 113.4 Å³ per formula unit, energy above the lowest 30.3 kJ/mol; a = 8.902 Å, b = 8.295 Å, c = 15.005 Å, β = 125.1 °
   Li: 4 F at 1.83–1.91 Å
   V: 6 F at 1.70–1.84 Å
   F: 1 V at 1.70–1.84 Å, 0 to 1 Li at 1.83–1.91 Å
H) R-3, 93.1 Å³ per formula unit, energy above the lowest 0.0 kJ/mol; a = 4.961 Å, c = 13.109 Å
   Li: 6 F at 2.00 Å
   V: 6 F at 1.77 Å
   F: 1 V at 1.77 Å, 1 Li at 2.00 Å